## Reactions of Tl2S with sulfides of the lanthanides (computed, ±9 kJ/mol)

element  reaction                  reaction energy per formula unit formed (kJ/mol)  change in volume (%)
Nd       Nd2S3 + Tl2S -> 2 TlNdS2  -4                                                9.7
Sm       Sm2S3 + Tl2S -> 2 TlSmS2  -11                                               9.2
Eu       Eu2S3 + Tl2S -> 2 TlEuS2  -15                                               8.8
Gd       Gd2S3 + Tl2S -> 2 TlGdS2  -14                                               8.5
Tb       Tb2S3 + Tl2S -> 2 TlTbS2  -18                                               8.3
Dy       Dy2S3 + Tl2S -> 2 TlDyS2  -23                                               8.4
Ho       Ho2S3 + Tl2S -> 2 TlHoS2  -25                                               8.2
Er       Er2S3 + Tl2S -> 2 TlErS2  -27                                               7.9
Tm       Tm2S3 + Tl2S -> 2 TlTmS2  -28                                               -2.7
Yb       Yb2S3 + Tl2S -> 2 TlYbS2  -40                                               -1.7
Lu       Lu2S3 + Tl2S -> 2 TlLuS2  -31                                               -3.6

---

## Reactions of Tm2O3 with oxides of group 13 (±0.3 eV)

element  reaction                         reaction energy per formula unit formed (eV)
B        5 B2O3 + 3 Tm2O3 → 2 Tm3B5O12    -2.75
Al       5 Al2O3 + 3 Tm2O3 → 2 Tm3Al5O12  -1.16
Ga       5 Ga2O3 + 3 Tm2O3 → 2 Tm3Ga5O12  -1.44

---

## Reactions of Y2O3 with oxides of the pnictogens (±0.1 eV)

element: P, As, Sb
reaction: P2O5 + Y2O3 -> 2 YPO4, As2O5 + Y2O3 -> 2 YAsO4, Sb2O5 + Y2O3 -> 2 YSbO4
energy per formula unit of product (eV): -2.79, -1.93, -1.20
change in volume (%): -7.7, -1.5, -3.4